Mixtures of solids and their lowest-energy products at 0 K (computed, machine-learned potential)

Sm2O3 + Tm2O3: no products of lower energy found
3 SiBr4 + 4 Ti → 3 Si + 4 TiBr3   -193 ± 9 kcal/mol
Hg2Cl2 + MgCl2: no products of lower energy found
ScCl3 + V: no products of lower energy found
Er2S3 + Os: no products of lower energy found
PrF3 + Ru: no products of lower energy found
AlI3 + BI3: no products of lower energy found
IrI3 + BI3: no products of lower energy found
2 NiSe + P2Se5 → Se + 2 NiPSe3   -22 ± 10 kcal/mol
3 TcO2 + 4 Pr → 3 Tc + 2 Pr2O3   -538 ± 6 kcal/mol

---

3 PBr5 + 5 Tb -> 3 P + 5 TbBr3   -3335 ± 40 kJ/mol
FeCl3 + KCl -> KFeCl4   -32 ± 4 kJ/mol
3 Np2Se5 + 5 La2Se3 -> 10 LaSe2 + 2 Np3Se5   -103 ± 120 kJ/mol
Ce2O3 + Sm2O3: no products of lower energy found
EuI2 + NdI3: no products of lower energy found
Er2Te3 + 6 Na -> 2 Er + 3 Na2Te   -168 ± 40 kJ/mol